Crystal structures of Tl2MgCu2H2Se2O10 (calculated, ±7 meV/atom)

a) P1, 285.4 Å³ per formula unit, relative energy 0 meV/atom; a = 4.772 Å, b = 5.695 Å, c = 11.087 Å, α = 75.2 °, β = 78.5 °, γ = 88.4 °
   Mg: 4 O at 1.95–2.05 Å
   Tl: 2 to 5 O at 2.19–3.04 Å
   Cu: 4 to 5 O at 1.87–2.46 Å
   H: 1 O at 0.96 Å
   Se: 3 to 4 O at 1.62–1.71 Å
   O: 0 to 1 H at 0.96 Å, 0 to 2 Cu at 1.87–2.46 Å, 0 to 1 Tl at 2.19–3.04 Å, 0 to 1 Se at 1.62–1.71 Å, 0 to 1 Mg at 1.95–2.05 Å

b) P1, 304.8 Å³ per formula unit, relative energy 11 meV/atom; a = 5.439 Å, b = 5.769 Å, c = 9.820 Å, α = 81.6 °, β = 89.2 °, γ = 88.9 °
   Mg: 4 O at 1.90–2.03 Å
   Tl: 4 O at 2.53–2.99 Å
   Cu: 4 O at 1.87–2.03 Å
   H: 1 O at 0.96 Å
   Se: 3 to 4 O at 1.63–1.71 Å
   O: 0 to 1 H at 0.96 Å, 0 to 2 Cu at 1.87–2.03 Å, 0 to 2 Tl at 2.53–2.99 Å, 0 to 1 Se at 1.63–1.71 Å, 0 to 1 Mg at 1.90–2.03 Å

---

Crystal structures of Tl2MgEr2W4O16 (±4 kcal/mol)

a) P1, 321.2 Å³ per formula unit, relative energy 0.0 kcal/mol; a = 7.299 Å, b = 7.355 Å, c = 7.820 Å, α = 62.9 °, β = 88.4 °, γ = 62.2 °
   Er: 7 O at 2.22–2.48 Å
   Mg: 4 O at 1.97–2.02 Å
   Tl: 6 to 7 O at 2.52–3.13 Å
   W: 6 O at 1.79–2.17 Å
   O: 1 to 2 W at 1.79–2.17 Å, 0 to 2 Tl at 2.52–3.13 Å, 0 to 1 Mg at 1.97–2.02 Å, 0 to 2 Er at 2.22–2.48 Å
b) C2, 321.8 Å³ per formula unit, relative energy 7.1 kcal/mol; a = 10.617 Å, b = 10.608 Å, c = 7.333 Å, β = 128.8 °
   Er: 8 O at 2.24–2.69 Å
   Mg: 4 O at 1.93–2.09 Å
   Tl: 6 to 10 O at 2.42–3.07 Å
   W: 6 O at 1.80–2.18 Å
   O: 1 to 2 W at 1.80–2.18 Å, 0 to 2 Tl at 2.42–3.07 Å, 0 to 1 Mg at 1.93–2.09 Å, 0 to 2 Er at 2.24–2.69 Å
c) P1, 317.7 Å³ per formula unit, relative energy 4.0 kcal/mol; a = 7.316 Å, b = 7.481 Å, c = 7.525 Å, α = 91.9 °, β = 116.1 °, γ = 116.3 °
   Er: 8 O at 2.22–2.75 Å
   Mg: 4 O at 1.98–2.14 Å
   Tl: 4 to 10 O at 2.36–3.09 Å
   W: 6 O at 1.79–2.17 Å
   O: 1 to 2 W at 1.79–2.17 Å, 0 to 2 Tl at 2.36–3.09 Å, 0 to 1 Mg at 1.98–2.14 Å, 0 to 2 Er at 2.22–2.75 Å

---

Crystal structures of Tl2MgFe2O4 (±7 meV/atom)

A) Cm, 141.5 Å³ per formula unit, relative energy 0 meV/atom; a = 12.019 Å, b = 3.798 Å, c = 7.694 Å, β = 126.3 °
   Mg: 4 O at 1.95–2.04 Å
   Tl: 3 O at 2.52–2.99 Å
   Fe: 4 to 5 O at 1.90–2.42 Å
   O: 0 to 2 Mg at 1.95–2.04 Å, 1 to 3 Fe at 1.90–2.42 Å, 0 to 4 Tl at 2.52–2.99 Å
B) Cm, 143.0 Å³ per formula unit, relative energy 51 meV/atom; a = 9.820 Å, b = 5.799 Å, c = 6.048 Å, β = 123.8 °
   Mg: 4 O at 1.96–2.13 Å
   Tl: 4 O at 2.67–2.95 Å
   Fe: 4 O at 1.87–2.15 Å
   O: 2 Fe at 1.87–2.15 Å, 1 Mg at 1.96–2.13 Å, 2 Tl at 2.67–2.95 Å

---

Crystal structures of Tl2MgFe2S4 (±1.4 kcal/mol)

a) P-1, 203.9 Å³ per formula unit, relative energy 12.9 kcal/mol; a = 5.141 Å, b = 6.172 Å, c = 7.066 Å, α = 92.6 °, β = 111.2 °, γ = 100.6 °
   Mg (0.000, 0.500, 0.500): 4 S at 2.47–2.57 Å
   Tl (0.737, 0.721, 0.975): 5 S at 2.97–3.29 Å
   Fe (0.744, 0.973, 0.501): 4 S at 2.31–2.37 Å, 2 Fe at 2.58–2.60 Å
   S (0.108, 0.839, 0.740): 2 Fe at 2.34–2.37 Å, 1 Mg at 2.47 Å, 3 Tl at 2.97–3.29 Å
   S (0.677, 0.286, 0.666): 2 Fe at 2.31–2.36 Å, 1 Mg at 2.57 Å, 2 Tl at 3.17–3.28 Å

b) C222, 203.7 Å³ per formula unit, relative energy 0.0 kcal/mol; a = 5.387 Å, b = 13.110 Å, c = 5.770 Å
   Mg (0.500, 0.500, 0.500): 4 S at 2.45 Å
   Tl (0.250, 0.250, 0.247): 8 S at 3.30–3.56 Å
   Fe (0.500, 0.500, 0.000): 4 S at 2.34 Å
   Fe (0.000, 0.500, 0.000): 4 S at 2.35 Å
   S (0.748, 0.396, 0.234): 2 Fe at 2.34 Å, 1 Mg at 2.45 Å, 4 Tl at 3.30–3.56 Å